# Mixtures of solids and their lowest-energy products at 0 K (calculated)

HBr + PBr5: no products of lower energy found
5 MoO2 + 10 K2O → 4 K + Mo + 4 K4MoO5   −311 ± 18 kcal/mol
CaTe + ZnTe: no products of lower energy found
Nd2Se3 + 2 PbSe2 → Se + 2 NdSe2 + 2 PbSe   −13 ± 10 kcal/mol
2 Hg2I2 + Zr → 4 Hg + ZrI4   −64 ± 4 kcal/mol
2 Rb2O + PtO2 → Pt + 2 Rb2O2   −29 ± 4 kcal/mol

* * *

SbCl3 + Hg2Cl2: no products of lower energy found
YbCl3 + ErCl3: no products of lower energy found
Tb2S3 + 2 Ce → Tb + 2 CeS + TbS   -49 ± 6 kcal/mol
MnI2 + TlI → TlMnI3   -1 ± 0.8 kcal/mol
TiO2 + Rh: no products of lower energy found
RhF3 + Au: no products of lower energy found
HF + PuF4: no products of lower energy found
NdCl3 + MoCl4: no products of lower energy found